# Crystal structures (computed, from a machine-learned potential, ±0.7 kcal/mol per atom)

### Na5NiCO5
Space group Pmm2 (No. 25), 12 atoms in the conventional cell
Cell: a = 4.400 Å, b = 8.380 Å, c = 4.796 Å
Na ×1; neighbours 4 O at 2.39–2.43 Å
Na ×2; neighbours 5 O at 2.22–2.87 Å
Na ×2; neighbours 4 O at 2.39–2.52 Å
Ni ×1; neighbours 2 O at 1.77 Å
C ×1; neighbours 3 O at 1.29 Å
O ×1; neighbours 1 C at 1.29 Å, 4 Na at 2.26–2.39 Å
O ×2; neighbours 1 Ni at 1.77 Å, 5 Na at 2.22–2.43 Å
O ×2; neighbours 1 C at 1.29 Å, 4 Na at 2.32–2.87 Å
Volume 176.8 Å³ per formula unit, formation energy -443 kcal/mol

### Na5Ni2C2P2O14
Space group P1 (No. 1), 50 atoms in the conventional cell
Cell: a = 6.551 Å, b = 8.723 Å, c = 10.090 Å, α = 91.24 °, β = 90.05 °, γ = 92.34 °
Na ×1; neighbours 7 O at 2.35–2.74 Å
Na ×1; neighbours 7 O at 2.28–2.77 Å
Na ×1; neighbours 7 O at 2.28–2.93 Å
Na ×1; neighbours 7 O at 2.30–2.69 Å
Na ×1; neighbours 7 O at 2.28–2.62 Å
Na ×1; neighbours 7 O at 2.19–2.68 Å
Na ×1; neighbours 7 O at 2.25–2.61 Å
Na ×1; neighbours 7 O at 2.26–2.88 Å
Na ×1; neighbours 6 O at 2.32–2.77 Å
Na ×1; neighbours 6 O at 2.27–2.66 Å
Ni ×1; neighbours 6 O at 1.97–2.19 Å
Ni ×1; neighbours 6 O at 1.99–2.17 Å
Ni ×1; neighbours 6 O at 1.89–2.11 Å
Ni ×1; neighbours 6 O at 1.87–2.12 Å
P ×1; neighbours 4 O at 1.52–1.57 Å
P ×1; neighbours 4 O at 1.52–1.58 Å
P ×1; neighbours 4 O at 1.52–1.55 Å
P ×1; neighbours 4 O at 1.52–1.54 Å
C ×1; neighbours 3 O at 1.27–1.29 Å
C ×1; neighbours 3 O at 1.27–1.29 Å
C ×1; neighbours 3 O at 1.24–1.31 Å
C ×1; neighbours 3 O at 1.24–1.31 Å
O ×1; neighbours 1 C at 1.24 Å, 3 Na at 2.35–2.43 Å
O ×1; neighbours 1 C at 1.24 Å, 3 Na at 2.37–2.49 Å
O ×1; neighbours 1 C at 1.29 Å, 1 Ni at 2.09 Å, 3 Na at 2.27–2.62 Å
O ×1; neighbours 1 C at 1.29 Å, 1 Ni at 2.13 Å, 3 Na at 2.32–2.49 Å
O ×1; neighbours 1 C at 1.29 Å, 1 Ni at 2.19 Å, 3 Na at 2.35–2.50 Å
O ×1; neighbours 1 C at 1.29 Å, 1 Ni at 2.17 Å, 3 Na at 2.30–2.59 Å
O ×1; neighbours 1 P at 1.54 Å, 1 Ni at 2.12 Å, 3 Na at 2.45–2.77 Å
O ×1; neighbours 1 P at 1.53 Å, 1 Ni at 2.04 Å, 3 Na at 2.42–2.93 Å
O ×1; neighbours 1 P at 1.52 Å, 1 Ni at 2.04 Å, 2 Na at 2.39–2.69 Å
O ×1; neighbours 1 P at 1.52 Å, 1 Ni at 2.05 Å, 2 Na at 2.41–2.61 Å
O ×1; neighbours 1 P at 1.52 Å, 1 Ni at 2.00 Å, 2 Na at 2.28 Å
O ×1; neighbours 1 P at 1.52 Å, 1 Ni at 2.02 Å, 2 Na at 2.28–2.30 Å
O ×1; neighbours 1 P at 1.57 Å, 1 Ni at 1.91 Å, 2 Na at 2.54–2.58 Å
O ×1; neighbours 1 P at 1.58 Å, 1 Ni at 1.91 Å, 2 Na at 2.46–2.51 Å
O ×1; neighbours 1 P at 1.53 Å, 1 Ni at 1.97 Å, 1 Na at 2.27 Å
O ×1; neighbours 1 P at 1.54 Å, 1 Ni at 1.99 Å, 2 Na at 2.33–2.40 Å
O ×1; neighbours 1 P at 1.52 Å, 1 Ni at 1.92 Å, 1 Na at 2.28 Å
O ×1; neighbours 1 P at 1.54 Å, 1 Ni at 1.96 Å, 2 Na at 2.27–2.29 Å
O ×1; neighbours 1 P at 1.55 Å, 1 Ni at 2.04 Å, 2 Na at 2.36–2.37 Å
O ×1; neighbours 1 P at 1.55 Å, 1 Ni at 2.11 Å, 3 Na at 2.38–2.68 Å
O ×1; neighbours 1 P at 1.54 Å, 1 Ni at 2.02 Å, 2 Na at 2.34–2.56 Å
O ×1; neighbours 1 P at 1.54 Å, 1 Ni at 2.12 Å, 3 Na at 2.33–2.88 Å
O ×1; neighbours 1 C at 1.29 Å, 1 Ni at 1.98 Å, 2 Na at 2.43–2.74 Å
O ×1; neighbours 1 C at 1.29 Å, 1 Ni at 2.03 Å, 2 Na at 2.33–2.39 Å
O ×1; neighbours 1 C at 1.31 Å, 1 Ni at 1.89 Å, 2 Na at 2.49–2.61 Å
O ×1; neighbours 1 C at 1.31 Å, 1 Ni at 1.87 Å, 2 Na at 2.42–2.66 Å
O ×1; neighbours 1 C at 1.27 Å, 4 Na at 2.19–2.66 Å
O ×1; neighbours 1 C at 1.27 Å, 4 Na at 2.25–2.77 Å
Volume 288.0 Å³ per formula unit, formation energy -1174 kcal/mol

### Na3Ni2C2P2O14
Space group P1 (No. 1), 46 atoms in the conventional cell
Cell: a = 7.988 Å, b = 8.044 Å, c = 10.075 Å, α = 107.47 °, β = 107.31 °, γ = 102.74 °
Na ×1; neighbours 7 O at 2.25–2.87 Å
Na ×1; neighbours 6 O at 2.23–2.61 Å
Na ×1; neighbours 7 O at 2.27–2.63 Å
Na ×1; neighbours 7 O at 2.26–2.83 Å
Na ×1; neighbours 7 O at 2.25–2.74 Å
Na ×1; neighbours 7 O at 2.26–2.64 Å
Ni ×1; neighbours 6 O at 1.87–2.03 Å
Ni ×1; neighbours 6 O at 1.89–2.04 Å
Ni ×1; neighbours 6 O at 1.86–1.90 Å
Ni ×1; neighbours 6 O at 1.86–1.90 Å
P ×1; neighbours 4 O at 1.51–1.55 Å
P ×1; neighbours 4 O at 1.50–1.57 Å
P ×1; neighbours 4 O at 1.51–1.56 Å
P ×1; neighbours 4 O at 1.51–1.57 Å
C ×1; neighbours 3 O at 1.23–1.30 Å
C ×1; neighbours 3 O at 1.23–1.31 Å
C ×1; neighbours 3 O at 1.21–1.32 Å
C ×1; neighbours 3 O at 1.21–1.32 Å
O ×1; neighbours 1 C at 1.21 Å, 1 Na at 2.25 Å
O ×1; neighbours 1 P at 1.51 Å, 1 Ni at 2.01 Å, 1 Na at 2.62 Å
O ×1; neighbours 1 P at 1.50 Å, 1 Ni at 1.95 Å, 1 Na at 2.30 Å
O ×1; neighbours 1 P at 1.54 Å, 1 Ni at 1.91 Å, 1 Na at 2.45 Å
O ×1; neighbours 1 P at 1.54 Å, 1 Ni at 1.93 Å, 1 Na at 2.37 Å
O ×1; neighbours 1 P at 1.52 Å, 1 Ni at 1.96 Å, 2 Na at 2.38–2.57 Å
O ×1; neighbours 1 P at 1.51 Å, 1 Ni at 2.01 Å, 1 Na at 2.30 Å
O ×1; neighbours 1 P at 1.52 Å, 1 Ni at 2.04 Å, 2 Na at 2.31–2.74 Å
O ×1; neighbours 1 P at 1.56 Å, 1 Ni at 1.86 Å, 1 Na at 2.64 Å
O ×1; neighbours 1 C at 1.32 Å, 1 Ni at 1.89 Å, 2 Na at 2.29–2.41 Å
O ×1; neighbours 1 C at 1.29 Å, 1 Ni at 1.92 Å, 1 Na at 2.25 Å
O ×1; neighbours 1 C at 1.31 Å, 1 Ni at 1.89 Å, 2 Na at 2.38–2.61 Å
O ×1; neighbours 1 C at 1.31 Å, 1 Ni at 1.89 Å, 1 Na at 2.39 Å
O ×1; neighbours 1 C at 1.21 Å, 1 Na at 2.23 Å
O ×1; neighbours 1 C at 1.23 Å, 2 Na at 2.26–2.27 Å
O ×1; neighbours 1 C at 1.30 Å, 1 Ni at 1.87 Å, 1 Na at 2.35 Å
O ×1; neighbours 1 C at 1.32 Å, 1 Ni at 1.89 Å, 2 Na at 2.44–2.81 Å
O ×1; neighbours 1 C at 1.32 Å, 1 Ni at 1.87 Å, 1 Na at 2.27 Å
O ×1; neighbours 1 C at 1.30 Å, 1 Ni at 1.96 Å, 2 Na at 2.27–2.45 Å
O ×1; neighbours 1 P at 1.51 Å, 1 Ni at 2.03 Å, 2 Na at 2.33–2.87 Å
O ×1; neighbours 1 P at 1.56 Å, 1 Ni at 1.86 Å, 1 Na at 2.36 Å
O ×1; neighbours 1 P at 1.56 Å, 1 Ni at 1.89 Å, 2 Na at 2.41–2.83 Å
O ×1; neighbours 1 P at 1.54 Å, 1 Ni at 1.90 Å, 2 Na at 2.36–2.48 Å
O ×1; neighbours 1 P at 1.57 Å, 1 Ni at 1.90 Å, 2 Na at 2.52–2.63 Å
O ×1; neighbours 1 P at 1.57 Å, 1 Ni at 1.89 Å, 2 Na at 2.50–2.64 Å
O ×1; neighbours 1 P at 1.53 Å, 1 Ni at 1.88 Å, 1 Na at 2.36 Å
O ×1; neighbours 1 P at 1.55 Å, 1 Ni at 1.88 Å, 1 Na at 2.35 Å
O ×1; neighbours 1 C at 1.23 Å, 2 Na at 2.26–2.28 Å
Volume 277.2 Å³ per formula unit, formation energy -969 kcal/mol

### Na4Ni2C4PO16
Space group P-1 (No. 2), 54 atoms in the conventional cell
Cell: a = 9.228 Å, b = 9.357 Å, c = 9.561 Å, α = 119.00 °, β = 91.68 °, γ = 117.04 °
Na ×2; neighbours 8 O at 2.24–2.92 Å
Na ×2; neighbours 8 O at 2.23–3.05 Å
Na ×2; neighbours 6 O at 2.26–2.64 Å
Na ×2; neighbours 7 O at 2.25–3.00 Å
Ni ×1; neighbours 6 O at 2.04–2.11 Å
Ni ×1; neighbours 6 O at 1.88–1.92 Å
Ni ×1; neighbours 6 O at 1.87–2.10 Å
Ni ×1; neighbours 6 O at 1.87–2.10 Å
P ×2; neighbours 4 O at 1.50–1.56 Å
C ×2; neighbours 3 O at 1.26–1.30 Å
C ×2; neighbours 3 O at 1.27–1.30 Å
C ×2; neighbours 3 O at 1.25–1.31 Å
C ×2; neighbours 3 O at 1.26–1.31 Å
O ×2; neighbours 1 C at 1.29 Å, 1 Ni at 1.91 Å, 1 Na at 2.81 Å
O ×2; neighbours 1 P at 1.56 Å, 3 Na at 2.30–2.64 Å
O ×2; neighbours 1 C at 1.30 Å, 1 Ni at 1.90 Å
O ×2; neighbours 1 C at 1.27 Å, 1 Ni at 2.04 Å, 2 Na at 2.81–2.92 Å
O ×2; neighbours 1 C at 1.28 Å, 1 Ni at 1.87 Å, 1 Na at 2.23 Å
O ×2; neighbours 1 C at 1.29 Å, 1 Ni at 2.10 Å, 2 Na at 2.24–2.49 Å
O ×2; neighbours 1 P at 1.56 Å, 3 Na at 2.35–2.71 Å
O ×2; neighbours 1 P at 1.50 Å, 3 Na at 2.30 Å
O ×2; neighbours 1 C at 1.31 Å, 1 Ni at 1.88 Å, 2 Na at 2.61–2.93 Å
O ×2; neighbours 1 C at 1.28 Å, 1 Ni at 1.87 Å, 1 Na at 2.27 Å
O ×2; neighbours 1 C at 1.30 Å, 1 Ni at 1.87 Å, 1 Na at 3.00 Å
O ×2; neighbours 1 P at 1.50 Å, 3 Na at 2.26–2.48 Å
O ×2; neighbours 1 C at 1.25 Å, 1 Ni at 2.11 Å, 2 Na at 2.34–3.05 Å
O ×2; neighbours 1 C at 1.31 Å, 1 Ni at 1.92 Å, 1 Na at 2.35 Å
O ×2; neighbours 1 C at 1.26 Å, 1 Ni at 2.10 Å, 2 Na at 2.25–2.55 Å
O ×2; neighbours 1 C at 1.26 Å, 1 Ni at 2.05 Å, 2 Na at 2.47–2.76 Å
Volume 304.6 Å³ per formula unit, formation energy -1009 kcal/mol

### Na5Ni2C2P2O14
Space group P-1 (No. 2), 50 atoms in the conventional cell
Cell: a = 8.167 Å, b = 8.184 Å, c = 8.820 Å, α = 91.23 °, β = 90.28 °, γ = 102.66 °
Na ×2; neighbours 6 O at 2.28–2.60 Å
Na ×2; neighbours 7 O at 2.27–2.69 Å
Na ×2; neighbours 6 O at 2.26–2.68 Å
Na ×2; neighbours 7 O at 2.25–2.89 Å
Na ×2; neighbours 7 O at 2.28–2.82 Å
Ni ×2; neighbours 6 O at 1.88–2.24 Å
Ni ×2; neighbours 6 O at 2.03–2.15 Å
P ×2; neighbours 4 O at 1.52–1.58 Å
P ×2; neighbours 4 O at 1.52–1.56 Å
C ×2; neighbours 3 O at 1.27–1.30 Å
C ×2; neighbours 3 O at 1.26–1.32 Å
O ×2; neighbours 1 C at 1.26 Å, 3 Na at 2.27–2.37 Å
O ×2; neighbours 1 C at 1.27 Å, 3 Na at 2.25–2.28 Å
O ×2; neighbours 1 C at 1.28 Å, 1 Ni at 2.08 Å, 2 Na at 2.35–2.43 Å
O ×2; neighbours 1 C at 1.32 Å, 1 Ni at 1.88 Å, 3 Na at 2.43–2.56 Å
O ×2; neighbours 1 C at 1.30 Å, 1 Ni at 2.15 Å, 3 Na at 2.27–2.55 Å
O ×2; neighbours 1 C at 1.26 Å, 1 Ni at 2.24 Å, 2 Na at 2.28–2.36 Å
O ×2; neighbours 1 P at 1.53 Å, 1 Ni at 2.07 Å, 3 Na at 2.38–2.89 Å
O ×2; neighbours 1 P at 1.55 Å, 1 Ni at 1.90 Å, 2 Na at 2.46–2.82 Å
O ×2; neighbours 1 P at 1.52 Å, 1 Ni at 2.06 Å, 2 Na at 2.37–2.69 Å
O ×2; neighbours 1 P at 1.56 Å, 1 Ni at 1.91 Å, 2 Na at 2.53–2.60 Å
O ×2; neighbours 1 P at 1.52 Å, 1 Ni at 2.05 Å, 2 Na at 2.28–2.30 Å
O ×2; neighbours 1 P at 1.52 Å, 1 Ni at 2.06 Å, 2 Na at 2.28–2.34 Å
O ×2; neighbours 1 P at 1.58 Å, 1 Ni at 1.88 Å, 2 Na at 2.40–2.63 Å
O ×2; neighbours 1 P at 1.54 Å, 1 Ni at 2.03 Å, 2 Na at 2.38–2.68 Å
Volume 287.5 Å³ per formula unit, formation energy -1179 kcal/mol

### Na3Ni2C2P2O14
Space group P1 (No. 1), 23 atoms in the conventional cell
Cell: a = 4.998 Å, b = 6.266 Å, c = 8.823 Å, α = 89.55 °, β = 88.29 °, γ = 89.88 °
Na ×1; neighbours 7 O at 2.21–2.81 Å
Na ×1; neighbours 7 O at 2.27–2.83 Å
Na ×1; neighbours 7 O at 2.23–2.96 Å
Ni ×1; neighbours 6 O at 1.89–1.97 Å
Ni ×1; neighbours 6 O at 1.89–1.96 Å
P ×1; neighbours 4 O at 1.53–1.54 Å
P ×1; neighbours 4 O at 1.52–1.56 Å
C ×1; neighbours 3 O at 1.23–1.30 Å
C ×1; neighbours 3 O at 1.21–1.32 Å
O ×1; neighbours 1 C at 1.21 Å, 1 Na at 2.21 Å
O ×1; neighbours 1 C at 1.30 Å, 1 Ni at 1.89 Å, 1 Na at 2.59 Å
O ×1; neighbours 1 C at 1.30 Å, 1 Ni at 1.90 Å, 1 Na at 2.44 Å
O ×1; neighbours 1 P at 1.53 Å, 1 Ni at 1.92 Å
O ×1; neighbours 1 P at 1.54 Å, 1 Ni at 1.97 Å, 2 Na at 2.35–2.81 Å
O ×1; neighbours 1 P at 1.52 Å, 1 Ni at 1.91 Å, 1 Na at 2.36 Å
O ×1; neighbours 1 P at 1.54 Å, 1 Ni at 1.89 Å, 1 Na at 2.43 Å
O ×1; neighbours 1 P at 1.56 Å, 1 Ni at 1.94 Å, 2 Na at 2.55–2.59 Å
O ×1; neighbours 1 P at 1.53 Å, 1 Ni at 1.92 Å, 2 Na at 2.32–2.39 Å
O ×1; neighbours 1 P at 1.54 Å, 1 Ni at 1.96 Å, 2 Na at 2.40–2.83 Å
O ×1; neighbours 1 P at 1.53 Å, 1 Ni at 1.95 Å, 2 Na at 2.30–2.96 Å
O ×1; neighbours 1 C at 1.32 Å, 1 Ni at 1.91 Å, 2 Na at 2.23–2.27 Å
O ×1; neighbours 1 C at 1.32 Å, 1 Ni at 1.90 Å, 2 Na at 2.40 Å
O ×1; neighbours 1 C at 1.23 Å, 2 Na at 2.27 Å
Volume 276.2 Å³ per formula unit, formation energy -963 kcal/mol